ErZGa (Pnma), Z = Ni, Pd and Pt (computed, ±5 kJ/mol per atom)

compound  a (Å)  b (Å)  c (Å)  volume per formula unit (Å³)  Z–Ga distance (Å)  energy of formation (kJ/mol)
ErNiGa    6.727  4.236  7.280  51.9                          2.49               -206
ErPdGa    6.786  4.394  7.544  56.2                          2.57               -285
ErPtGa    6.782  4.365  7.565  56.0                          2.57               -341

Crystal structure (±0.05 eV/atom)

### ErCu3Ga2
Space group Cmmm (No. 65), 12 atoms in the conventional cell
Cell: a = 5.162 Å, b = 8.685 Å, c = 4.101 Å
Er ×2 at 0.5000 0.0000 0.0000
Ga ×4 at 0.2500 0.2500 0.5000
Cu ×4 at 0.5000 0.3371 0.0000
Cu ×2 at 0.0000 0.0000 0.5000
Volume 91.9 Å³ per formula unit, formation energy -0.423 eV/atom

Crystal structures (±5 kJ/mol per atom)

ErGa3
Space group Pm-3m (No. 221), 4 atoms in the conventional cell
Cell: a = 4.186 Å
Er ×1; neighbours 12 Ga at 2.96 Å, 6 Er at 4.19 Å
Ga ×3; neighbours 8 Ga at 2.96 Å, 4 Er at 2.96 Å
Volume 73.4 Å³ per formula unit, formation energy -238 kJ/mol
Same arrangement of atoms: EuNi3, LaPb3, DyAl3, PaIn3

ZrTe3O8
Space group C2/c (No. 15), 96 atoms in the conventional cell
Cell: a = 15.879 Å, b = 11.364 Å, c = 11.225 Å, β = 134.28 °
Zr ×4; neighbours 6 O at 2.08 Å
Zr ×4; neighbours 6 O at 2.06–2.09 Å
Te ×4; neighbours 4 O at 1.86–2.11 Å
Te ×8; neighbours 4 O at 1.86–2.43 Å
Te ×8; neighbours 3 O at 1.86–1.95 Å
Te ×4; neighbours 4 O at 1.87–2.11 Å
O ×8; neighbours 1 Te at 1.86 Å, 1 Zr at 2.08 Å
O ×8; neighbours 1 Te at 1.87 Å, 1 Zr at 2.07 Å
O ×8; neighbours 1 Te at 1.87 Å, 1 Zr at 2.06 Å
O ×8; neighbours 1 Te at 1.88 Å, 1 Zr at 2.09 Å
O ×8; neighbours 1 Te at 1.86 Å, 1 Zr at 2.08 Å
O ×8; neighbours 1 Te at 1.86 Å, 1 Zr at 2.08 Å
O ×8; neighbours 2 Te at 1.95–2.11 Å
O ×8; neighbours 3 Te at 1.95–2.43 Å
Volume 181.2 Å³ per formula unit, formation energy -2101 kJ/mol

K2AgDyCl6
Space group Fm-3m (No. 225), 40 atoms in the conventional cell
Cell: a = 10.533 Å
K ×8; neighbours 12 Cl at 3.72 Å
Dy ×4; neighbours 6 Cl at 2.60 Å
Ag ×4; neighbours 6 Cl at 2.67 Å
Cl ×24; neighbours 1 Dy at 2.60 Å, 1 Ag at 2.67 Å, 4 K at 3.72 Å
Volume 292.2 Å³ per formula unit, formation energy -1995 kJ/mol
Same arrangement of atoms: Cs2LiPrF6, Cs2TlBiF6, Ca2FeBiO6, K2LiCrF6

PbV2H6P2O14
Space group Cc (No. 9), 100 atoms in the conventional cell
Cell: a = 8.807 Å, b = 8.756 Å, c = 13.698 Å, β = 90.90 °
V ×4; neighbours 6 O at 1.62–1.96 Å
V ×4; neighbours 6 O at 1.57–2.23 Å
P ×4; neighbours 4 O at 1.51–1.55 Å
P ×4; neighbours 4 O at 1.52 Å
H ×4; neighbours 1 O at 0.98 Å
H ×4; neighbours 1 O at 0.99 Å
H ×4; neighbours 1 O at 0.99 Å
H ×4; neighbours 1 O at 0.97 Å
H ×4; neighbours 1 O at 0.96 Å
H ×4; neighbours 1 O at 0.97 Å
Pb ×4; neighbours 7 O at 2.22–3.03 Å
O ×4; neighbours 1 V at 1.62 Å, 1 Pb at 2.69 Å
O ×4; neighbours 1 P at 1.54 Å, 1 V at 1.92 Å
O ×4; neighbours 1 P at 1.51 Å, 1 V at 1.92 Å
O ×4; neighbours 1 P at 1.54 Å, 1 V at 1.96 Å, 1 Pb at 2.66 Å
O ×4; neighbours 1 P at 1.52 Å, 1 V at 1.89 Å
O ×4; neighbours 1 V at 1.57 Å
O ×4; neighbours 1 P at 1.53 Å, 1 V at 1.91 Å
O ×4; neighbours 1 P at 1.53 Å, 1 V at 1.89 Å
O ×4; neighbours 1 P at 1.54 Å, 1 V at 1.94 Å
O ×4; neighbours 1 P at 1.55 Å, 1 V at 1.92 Å, 1 Pb at 3.03 Å
O ×4; neighbours 1 H at 0.98 Å, 1 V at 1.96 Å, 1 Pb at 2.69 Å
O ×4; neighbours 2 H at 0.99 Å, 1 V at 2.23 Å, 1 Pb at 2.98 Å
O ×4; neighbours 1 H at 0.97 Å, 1 Pb at 2.22 Å
O ×4; neighbours 2 H at 0.96 Å, 1 Pb at 2.52 Å
Volume 264.1 Å³ per formula unit, formation energy -4423 kJ/mol

Sm2HfS5
Space group Pnma (No. 62), 32 atoms in the conventional cell
Cell: a = 11.382 Å, b = 7.872 Å, c = 7.238 Å
Sm ×8; neighbours 9 S at 2.84–3.67 Å
Hf ×4; neighbours 7 S at 2.52–2.69 Å
S ×8; neighbours 2 Hf at 2.52–2.65 Å, 3 Sm at 2.87–3.67 Å
S ×4; neighbours 1 Hf at 2.63 Å, 4 Sm at 2.88–2.97 Å
S ×4; neighbours 1 Hf at 2.69 Å, 4 Sm at 2.84–2.85 Å
S ×4; neighbours 1 Hf at 2.57 Å, 4 Sm at 2.84–2.87 Å
Volume 162.1 Å³ per formula unit, formation energy -1702 kJ/mol

AuH8C2N4S2ClO4
Space group Pcca (No. 54), 88 atoms in the conventional cell
Cell: a = 17.061 Å, b = 8.347 Å, c = 7.145 Å
H ×8; neighbours 1 N at 1.01 Å
H ×8; neighbours 1 N at 1.01 Å
H ×8; neighbours 1 N at 1.01 Å
H ×8; neighbours 1 N at 1.01 Å
Au ×4; neighbours 2 S at 2.28 Å
C ×8; neighbours 2 N at 1.32 Å, 1 S at 1.73 Å
S ×8; neighbours 1 C at 1.73 Å, 1 Au at 2.28 Å
N ×8; neighbours 2 H at 1.01 Å, 1 C at 1.32 Å
N ×8; neighbours 2 H at 1.01 Å, 1 C at 1.32 Å
Cl ×4; neighbours 4 O at 1.43–1.45 Å
O ×8; neighbours 1 Cl at 1.45 Å
O ×8; neighbours 1 Cl at 1.43 Å
Volume 254.4 Å³ per formula unit, formation energy -429 kJ/mol

MgPrS3
Space group P1 (No. 1), 20 atoms in the conventional cell
Cell: a = 5.429 Å, b = 7.124 Å, c = 11.662 Å, α = 86.07 °, β = 85.57 °, γ = 82.50 °
Pr ×1; neighbours 7 S at 2.76–3.01 Å
Pr ×1; neighbours 7 S at 2.62–3.00 Å
Pr ×1; neighbours 7 S at 2.75–3.15 Å
Pr ×1; neighbours 7 S at 2.66–3.00 Å
Mg ×1; neighbours 5 S at 2.43–2.78 Å
Mg ×1; neighbours 6 S at 2.48–2.66 Å
Mg ×1; neighbours 6 S at 2.50–2.67 Å
Mg ×1; neighbours 6 S at 2.46–2.85 Å
S ×1; neighbours 2 Mg at 2.56–2.67 Å, 2 Pr at 2.92–3.15 Å
S ×1; neighbours 2 Mg at 2.52–2.60 Å, 2 Pr at 2.88–3.00 Å
S ×1; neighbours 2 Mg at 2.58–2.78 Å, 2 Pr at 2.87–3.01 Å
S ×1; neighbours 2 Mg at 2.55–2.62 Å, 2 Pr at 2.91–2.98 Å
S ×1; neighbours 2 Mg at 2.50–2.60 Å, 2 Pr at 2.94 Å
S ×1; neighbours 2 Mg at 2.46 Å, 2 Pr at 2.62–2.79 Å
S ×1; neighbours 2 Mg at 2.48–2.56 Å, 2 Pr at 2.88–3.13 Å
S ×1; neighbours 2 Mg at 2.43–2.50 Å, 2 Pr at 2.66–2.86 Å
S ×1; neighbours 2 Mg at 2.56–2.85 Å, 3 Pr at 2.76–2.99 Å
S ×1; neighbours 2 Mg at 2.62–2.67 Å, 3 Pr at 2.80–3.00 Å
S ×1; neighbours 1 Mg at 2.50 Å, 3 Pr at 2.75–3.05 Å
S ×1; neighbours 2 Mg at 2.53–2.66 Å, 3 Pr at 2.77–2.98 Å
Volume 111.3 Å³ per formula unit, formation energy -777 kJ/mol

CdH2Br2O6
Space group P2_12_12_1 (No. 19), 44 atoms in the conventional cell
Cell: a = 6.484 Å, b = 7.850 Å, c = 12.287 Å
Cd ×4; neighbours 6 O at 2.17–2.58 Å
H ×4; neighbours 1 O at 0.96 Å
H ×4; neighbours 1 O at 0.99 Å
Br ×4; neighbours 3 O at 1.78–2.17 Å
Br ×4; neighbours 3 O at 1.64–1.66 Å
O ×4; neighbours 1 Br at 1.81 Å, 2 Cd at 2.26–2.31 Å
O ×4; neighbours 1 Br at 1.66 Å, 1 Cd at 2.42 Å
O ×4; neighbours 1 Br at 1.64 Å, 1 Cd at 2.58 Å
O ×4; neighbours 1 Br at 1.66 Å, 1 Cd at 2.40 Å
O ×4; neighbours 1 H at 0.99 Å, 1 Br at 1.78 Å
O ×4; neighbours 1 H at 0.96 Å, 1 Br at 2.17 Å, 1 Cd at 2.17 Å
Volume 156.3 Å³ per formula unit, formation energy -399 kJ/mol

Polymorphs of Er2GeO5 (±1.2 kcal/mol)

a) P2_1/c, 104.8 Å³ per formula unit, relative energy 0.0 kcal/mol
   Er: 7 O at 2.20–2.53 Å
   Ge: 4 O at 1.72–1.78 Å
   O: 0 to 1 Ge at 1.72–1.78 Å, 2 to 4 Er at 2.20–2.53 Å

b) C2/c, 116.8 Å³ per formula unit, relative energy 2.1 kcal/mol
   Er: 6 O at 2.20–2.35 Å
   Ge: 4 O at 1.74–1.78 Å
   O: 2 to 4 Er at 2.20–2.35 Å, 0 to 1 Ge at 1.74–1.78 Å

Polymorphs of ErCuGe (±0.5 kcal/mol)

a) P6_3mc, 54.3 Å³ per formula unit, relative energy 0.0 kcal/mol; a = 4.214 Å, c = 7.056 Å
   Er (0.000, 0.000, 0.239): 6 Cu at 2.87–3.16 Å, 6 Ge at 2.90–3.12 Å, 8 Er at 3.53–4.21 Å
   Cu (0.333, 0.667, 0.024): 4 Ge at 2.47–3.09 Å, 6 Er at 2.87–3.16 Å
   Ge (0.667, 0.333, 0.963): 4 Cu at 2.47–3.09 Å, 6 Er at 2.90–3.12 Å

b) P-6m2, 54.8 Å³ per formula unit, relative energy 4.5 kcal/mol; a = 4.172 Å, c = 3.639 Å
   Er (0.333, 0.667, 0.000): 6 Cu at 3.02 Å, 6 Ge at 3.02 Å, 8 Er at 3.64–4.17 Å
   Cu (0.667, 0.333, 0.500): 3 Ge at 2.41 Å, 6 Er at 3.02 Å
   Ge (0.000, 0.000, 0.500): 3 Cu at 2.41 Å, 6 Er at 3.02 Å

c) P-3m1, 56.8 Å³ per formula unit, relative energy 27.9 kcal/mol; a = 4.296 Å, c = 7.113 Å
   Er (0.000, 0.000, 0.738): 6 Cu at 2.96–3.05 Å, 6 Ge at 2.97–3.24 Å, 8 Er at 3.39–4.30 Å
   Cu (0.333, 0.667, 0.512): 3 Cu at 2.49 Å, 6 Er at 2.96–3.05 Å
   Ge (0.667, 0.333, 0.032): 3 Ge at 2.52 Å, 6 Er at 2.97–3.24 Å

ErAGe (Pnma), A = Co, Rh and Ir (±5 kJ/mol per atom)

compound	a (Å)	b (Å)	c (Å)	A–Ge distance (Å)	formation energy (kJ/mol)
ErCoGe	6.815	4.176	7.145	2.44	-222
ErRhGe	6.818	4.242	7.455	2.51	-308
ErIrGe	6.763	4.223	7.542	2.52	-295

Crystal structures (±0.05 eV/atom)

ErH3
Space group P-3c1 (No. 165), 24 atoms in the conventional cell
Cell: a = 6.188 Å, c = 6.448 Å
Er ×6 at 0.6629 0.0000 0.7500
H ×12 at 0.3216 0.9699 0.9090
H ×4 at 0.6667 0.3333 0.8140
H ×2 at 0.0000 0.0000 0.7500
Volume 35.6 Å³ per formula unit, formation energy -0.691 eV/atom

---

KErH4P4O18
Space group C2/c (No. 15), 112 atoms in the conventional cell
Cell: a = 11.380 Å, b = 9.546 Å, c = 14.877 Å, β = 93.18 °
K ×4 at 0.5000 0.0548 0.2500
Er ×4 at 0.5000 0.6106 0.2500
P ×8 at 0.4372 0.3530 0.0834
P ×8 at 0.8380 0.9961 0.4270
H ×8 at 0.6832 0.8646 0.4018
H ×8 at 0.3307 0.1005 0.4262
O ×8 at 0.4364 0.3875 0.4579
O ×8 at 0.1472 0.1215 0.0058
O ×8 at 0.5015 0.7958 0.3508
O ×8 at 0.4320 0.2055 0.1080
O ×8 at 0.1540 0.0414 0.1672
O ×8 at 0.7215 0.9279 0.4500
O ×8 at 0.9132 0.9666 0.1485
O ×8 at 0.3350 0.1325 0.3641
O ×8 at 0.6139 0.7734 0.3329
Volume 403.4 Å³ per formula unit, formation energy -1.785 eV/atom

Polymorphs of ErH2 (±7 meV/atom)

1) Fm-3m, 32.5 Å³ per formula unit, energy above the lowest 0 meV/atom; a = 5.068 Å
   Er (0.000, 0.500, 0.500): 8 H at 2.19 Å
   H (0.750, 0.750, 0.250): 4 Er at 2.19 Å
2) P6_3/mmc, 33.0 Å³ per formula unit, energy above the lowest 200 meV/atom; a = 3.490 Å, c = 6.251 Å
   Er (0.667, 0.333, 0.750): 8 H at 2.15–2.24 Å
   H (0.667, 0.333, 0.405): 4 Er at 2.15–2.24 Å

Crystal structure (±0.05 eV per atom)

ErH3P2O10
Space group P-1 (No. 2), 32 atoms in the conventional cell
Cell: a = 6.328 Å, b = 6.821 Å, c = 9.898 Å, α = 97.18 °, β = 96.54 °, γ = 92.16 °
Er ×2; neighbours 8 O at 2.19–2.72 Å
P ×2; neighbours 4 O at 1.49–1.63 Å
P ×2; neighbours 4 O at 1.49–1.59 Å
H ×2; neighbours 1 O at 0.96 Å
H ×2; neighbours 1 O at 1.00 Å
H ×2; neighbours 1 O at 0.98 Å
O ×2; neighbours 1 Er at 2.72 Å
O ×2; neighbours 1 P at 1.49 Å
O ×2; neighbours 2 H at 0.96–0.98 Å, 1 Er at 2.38 Å
O ×2; neighbours 1 P at 1.49 Å, 1 Er at 2.22 Å
O ×2; neighbours 1 P at 1.53 Å, 2 Er at 2.26–2.40 Å
O ×2; neighbours 1 P at 1.50 Å, 1 Er at 2.19 Å
O ×2; neighbours 1 P at 1.53 Å, 2 Er at 2.24–2.49 Å
O ×2; neighbours 1 H at 1.00 Å, 1 P at 1.55 Å
O ×2; neighbours 2 P at 1.59–1.63 Å
O ×2; neighbours 1 O at 1.21 Å
Volume 210.3 Å³ per formula unit, formation energy -31.16 eV per formula unit

Crystal structure (±0.05 eV/atom)

### ErH
Space group Fm-3m (No. 225), 8 atoms in the conventional cell
Cell: a = 4.805 Å
Er ×4 at 0.5000 0.5000 0.0000; neighbours 6 H at 2.40 Å
H ×4 at 0.5000 0.0000 0.0000; neighbours 6 Er at 2.40 Å
Volume 27.7 Å³ per formula unit, formation energy -0.384 eV/atom